Relaxed crystal structures (computed, from a machine-learned potential, ±5 kJ/mol per atom)

Cs2NaAuF6
Space group Fm-3m (No. 225), 40 atoms in the conventional cell
Cell: a = 8.821 Å
Cs ×8 at 0.7500 0.7500 0.7500; neighbours 12 F at 3.12 Å
Na ×4 at 0.0000 0.0000 0.0000; neighbours 6 F at 2.31 Å
Au ×4 at 0.5000 0.0000 0.0000; neighbours 6 F at 2.10 Å
F ×24 at 0.0000 0.0000 0.7382; neighbours 1 Au at 2.10 Å, 1 Na at 2.31 Å, 4 Cs at 3.12 Å
Volume 171.6 Å³ per formula unit, formation energy -2147 kJ/mol
Same arrangement of atoms: NiPb2ReO6, Rb2TlSbBr6, Cs2LiPrCl6, Cs2HgGaI6

Mg2Ge
Space group Fm-3m (No. 225), 12 atoms in the conventional cell
Cell: a = 6.361 Å
Mg ×8 at 0.7500 0.7500 0.2500; neighbours 4 Ge at 2.75 Å, 6 Mg at 3.18 Å
Ge ×4 at 0.5000 0.0000 0.0000; neighbours 8 Mg at 2.75 Å
Volume 64.3 Å³ per formula unit, formation energy -97 kJ/mol
Same arrangement of atoms: PtAl2, Be2C, K2Pt, Be2B

Co4CuAl12
Space group C2/m (No. 12), 102 atoms in the conventional cell
Cell: a = 15.179 Å, b = 7.974 Å, c = 12.353 Å, β = 108.11 °
Al ×8 at 0.3208 0.2838 0.6630; neighbours 3 Co at 2.44–2.63 Å, 8 Al at 2.67–2.88 Å
Al ×8 at 0.3142 0.2856 0.8856; neighbours 3 Co at 2.40–2.71 Å, 8 Al at 2.66–2.88 Å
Al ×8 at 0.1292 0.2775 0.8890; neighbours 3 Co at 2.50–2.73 Å, 1 Cu at 2.52 Å, 8 Al at 2.69–2.95 Å
Al ×8 at 0.0091 0.2680 0.6733; neighbours 3 Co at 2.46–2.57 Å, 2 Cu at 2.65–2.80 Å, 7 Al at 2.66–3.02 Å
Al ×8 at 0.1301 0.2914 0.5207; neighbours 3 Co at 2.40–2.79 Å, 1 Cu at 2.53 Å, 8 Al at 2.66–3.02 Å
Al ×4 at 0.0000 0.2513 0.0000; neighbours 4 Co at 2.45–2.47 Å, 8 Al at 2.73–2.88 Å
Al ×4 at 0.4797 0.0000 0.8313; neighbours 3 Co at 2.41–2.53 Å, 7 Al at 2.59–2.82 Å
Al ×4 at 0.2614 0.5000 0.0378; neighbours 2 Co at 2.37–2.39 Å, 1 Cu at 2.58 Å, 9 Al at 2.75–2.87 Å
Al ×4 at 0.4439 0.5000 0.8244; neighbours 1 Cu at 2.40 Å, 3 Co at 2.43–2.57 Å, 6 Al at 2.85–2.88 Å
Al ×4 at 0.2645 0.5000 0.4662; neighbours 4 Co at 2.36–3.18 Å, 10 Al at 2.72–2.88 Å
Al ×4 at 0.4252 0.5000 0.4121; neighbours 1 Cu at 2.41 Å, 4 Co at 2.51–2.59 Å, 6 Al at 2.61–2.72 Å
Al ×4 at 0.1996 0.5000 0.2304; neighbours 4 Co at 2.44–2.60 Å, 7 Al at 2.59–2.82 Å
Al ×4 at 0.3308 0.0000 0.2811; neighbours 2 Co at 2.25 Å, 6 Al at 2.87–2.97 Å, 1 Cu at 3.10 Å
Co ×8 at 0.1821 0.2190 0.7190; neighbours 9 Al at 2.25–3.18 Å, 1 Cu at 2.54 Å
Co ×4 at 0.0868 0.0000 0.3899; neighbours 10 Al at 2.40–2.79 Å, 1 Cu at 2.90 Å
Co ×4 at 0.0919 0.0000 0.9968; neighbours 9 Al at 2.39–2.73 Å, 1 Cu at 2.57 Å, 1 Co at 2.82 Å
Co ×4 at 0.3993 0.0000 0.9829; neighbours 10 Al at 2.37–2.71 Å, 1 Co at 2.95 Å
Co ×4 at 0.1033 0.5000 0.3698; neighbours 9 Al at 2.36–2.63 Å, 1 Cu at 2.57 Å
Cu ×4 at 0.0906 0.0000 0.7880; neighbours 7 Al at 2.40–2.65 Å, 4 Co at 2.54–2.90 Å
Cu ×2 at 0.0000 0.5000 0.5000; neighbours 10 Al at 2.53–3.10 Å, 2 Co at 2.57 Å
Volume 236.8 Å³ per formula unit, formation energy -656 kJ/mol

Ag4MgMo2O8
Space group Cm (No. 8), 30 atoms in the conventional cell
Cell: a = 10.162 Å, b = 5.865 Å, c = 8.922 Å, β = 112.47 °
Mg ×2 at 0.6482 0.0000 0.9470; neighbours 6 O at 2.10–2.15 Å
Ag ×4 at 0.3614 0.2359 0.3168; neighbours 3 O at 2.40–2.68 Å, 1 Ag at 2.70 Å
Ag ×2 at 0.5272 0.0000 0.5818; neighbours 3 O at 2.39 Å, 3 Ag at 2.70 Å
Ag ×2 at 0.5965 0.0000 0.3178; neighbours 3 O at 2.41–2.68 Å, 1 Ag at 2.70 Å
Mo ×2 at 0.7815 0.5000 0.8467; neighbours 4 O at 1.72–1.78 Å
Mo ×2 at 0.5170 0.5000 0.0521; neighbours 4 O at 1.68–1.81 Å
O ×4 at 0.1234 0.7439 0.1144; neighbours 1 Mo at 1.81 Å, 1 Mg at 2.15 Å, 2 Ag at 2.41 Å
O ×2 at 0.4486 0.5000 0.8482; neighbours 1 Mo at 1.68 Å
O ×2 at 0.3668 0.5000 0.1142; neighbours 1 Mo at 1.81 Å, 1 Mg at 2.15 Å, 2 Ag at 2.40 Å
O ×4 at 0.6780 0.7546 0.7916; neighbours 1 Mo at 1.78 Å, 1 Mg at 2.10 Å, 1 Ag at 2.39 Å
O ×2 at 0.3519 0.0000 0.0556; neighbours 1 Mo at 1.72 Å, 3 Ag at 2.68 Å
O ×2 at 0.4326 0.0000 0.7911; neighbours 1 Mo at 1.78 Å, 1 Mg at 2.10 Å, 1 Ag at 2.41 Å
Volume 245.7 Å³ per formula unit, formation energy -2036 kJ/mol